Relaxed crystal structures (computed, from a machine-learned potential, ±0.03 eV/atom)

K5Na3Nb6W2O24
Space group Cm (No. 8), 80 atoms in the conventional cell
Cell: a = 11.169 Å, b = 11.159 Å, c = 7.892 Å, β = 90.06 °
K ×2 at 0.7495 0.5000 0.9992; neighbours 12 O at 2.75–2.84 Å
K ×4 at 0.0004 0.2493 0.9989; neighbours 12 O at 2.77–2.87 Å
K ×2 at 0.2515 0.5000 0.9987; neighbours 12 O at 2.77–2.86 Å
K ×2 at 0.2513 0.5000 0.4990; neighbours 12 O at 2.77–2.86 Å
Na ×2 at 0.7563 0.5000 0.4951; neighbours 12 O at 2.67–2.85 Å
Na ×4 at 0.0054 0.2510 0.4950; neighbours 12 O at 2.68–2.90 Å
Nb ×4 at 0.7518 0.2535 0.7468; neighbours 6 O at 1.91–2.03 Å
Nb ×4 at 0.7521 0.2533 0.2503; neighbours 6 O at 1.91–2.03 Å
Nb ×2 at 0.0044 0.5000 0.7385; neighbours 6 O at 1.87–2.09 Å
Nb ×2 at 0.0046 0.5000 0.2415; neighbours 6 O at 1.88–2.06 Å
W ×2 at 0.4997 0.5000 0.7485; neighbours 6 O at 1.93–1.99 Å
W ×2 at 0.5000 0.5000 0.2527; neighbours 6 O at 1.93–1.99 Å
O ×4 at 0.6221 0.6221 0.7474; neighbours 1 W at 1.93 Å, 1 Nb at 2.01 Å, 2 Na at 2.78–2.84 Å, 2 K at 2.79 Å
O ×4 at 0.6223 0.6220 0.2536; neighbours 1 W at 1.93 Å, 1 Nb at 2.01 Å, 2 Na at 2.72–2.78 Å, 2 K at 2.81 Å
O ×4 at 0.8727 0.3746 0.7484; neighbours 2 Nb at 1.91–2.03 Å, 2 Na at 2.76–2.85 Å, 2 K at 2.79–2.81 Å
O ×4 at 0.8729 0.3747 0.2597; neighbours 2 Nb at 1.91–2.03 Å, 2 Na at 2.67–2.75 Å, 2 K at 2.84–2.87 Å
O ×4 at 0.8780 0.8768 0.7471; neighbours 1 W at 1.93 Å, 1 Nb at 2.03 Å, 3 K at 2.78–2.80 Å, 1 Na at 2.83 Å
O ×4 at 0.8782 0.8766 0.2535; neighbours 1 W at 1.93 Å, 1 Nb at 2.02 Å, 3 K at 2.77–2.82 Å, 1 Na at 2.77 Å
O ×4 at 0.1228 0.6254 0.7509; neighbours 2 Nb at 1.93–2.03 Å, 3 K at 2.77–2.82 Å, 1 Na at 2.77 Å
O ×4 at 0.1226 0.6257 0.2555; neighbours 2 Nb at 1.93–2.03 Å, 1 Na at 2.68 Å, 3 K at 2.78–2.85 Å
O ×2 at 0.4995 0.5000 0.0003; neighbours 2 W at 1.99 Å, 4 K at 2.77–2.79 Å
O ×2 at 0.5010 0.5000 0.5002; neighbours 2 W at 1.95 Å, 1 K at 2.79 Å, 3 Na at 2.80–2.85 Å
O ×4 at 0.2489 0.7494 0.0020; neighbours 2 Nb at 1.96–2.01 Å, 4 K at 2.78–2.81 Å
O ×4 at 0.2454 0.7495 0.5015; neighbours 2 Nb at 1.94–1.98 Å, 3 Na at 2.68–2.90 Å, 1 K at 2.79 Å
O ×2 at 0.9954 0.5000 0.0032; neighbours 2 Nb at 1.88–2.09 Å, 4 K at 2.75–2.86 Å
O ×2 at 0.9952 0.5000 0.5021; neighbours 2 Nb at 1.87–2.06 Å, 3 Na at 2.67–2.78 Å, 1 K at 2.86 Å
Volume 491.8 Å³ per formula unit, formation energy -2.608 eV/atom

K5Na3Nb6W2O20
Space group P1 (No. 1), 144 atoms in the conventional cell
Cell: a = 11.195 Å, b = 11.234 Å, c = 17.375 Å, α = 71.17 °, β = 71.35 °, γ = 89.95 °
K: neighbours 9 to 10 O at 2.42–3.48 Å
Na: neighbours 7 to 9 O at 2.24–3.00 Å
Nb: neighbours 4 to 6 O at 1.84–2.31 Å, 0 to 1 Nb at 2.78–2.87 Å
W: neighbours 6 O at 1.95–2.19 Å
O: neighbours 0 to 4 Nb at 1.84–2.31 Å, 0 to 4 Na at 2.24–3.00 Å, 0 to 4 K at 2.42–3.48 Å, 0 to 2 W at 1.95–2.19 Å
Volume 486.8 Å³ per formula unit, formation energy -2.265 eV/atom

KNaNdTaO5
Space group P4/nmm (No. 129), 18 atoms in the conventional cell, origin choice 2
Cell: a = 5.703 Å, c = 8.214 Å
K ×2 at 0.2500 0.7500 0.0000; neighbours 12 O at 2.87–3.38 Å
Na ×2 at 0.2500 0.2500 0.2408; neighbours 5 O at 2.26–2.29 Å
Nd ×2 at 0.2500 0.7500 0.5000; neighbours 8 O at 2.46 Å
Ta ×2 at 0.7500 0.7500 0.2582; neighbours 5 O at 1.84–1.95 Å
O ×2 at 0.7500 0.7500 0.0343; neighbours 1 Ta at 1.84 Å, 1 Na at 2.26 Å, 4 K at 2.87 Å
O ×8 at 0.5192 0.5192 0.3293; neighbours 1 Ta at 1.95 Å, 1 Na at 2.29 Å, 2 Nd at 2.46 Å, 2 K at 3.38 Å
Volume 133.6 Å³ per formula unit, formation energy -3.011 eV/atom

---

KNa2NiO2
Space group C2/m (No. 12), 48 atoms in the conventional cell
Cell: a = 10.534 Å, b = 6.168 Å, c = 12.223 Å, β = 90.12 °
K ×4 at 0.8229 0.0000 0.1302; neighbours 5 O at 2.76–3.25 Å
K ×4 at 0.6771 0.0000 0.6299; neighbours 5 O at 2.76–3.25 Å
Na ×4 at 0.5000 0.7263 0.5000; neighbours 4 O at 2.34–2.36 Å
Na ×4 at 0.5000 0.7735 0.0000; neighbours 4 O at 2.34–2.36 Å
Na ×8 at 0.5348 0.7501 0.2501; neighbours 4 O at 2.35–2.38 Å
Ni ×4 at 0.2517 0.0000 0.1232; neighbours 2 O at 1.77 Å
Ni ×4 at 0.7517 0.0000 0.3768; neighbours 2 O at 1.77 Å
O ×4 at 0.9198 0.0000 0.3601; neighbours 1 Ni at 1.78 Å, 4 Na at 2.36–2.38 Å, 3 K at 2.99–3.25 Å
O ×4 at 0.4199 0.0000 0.1396; neighbours 1 Ni at 1.78 Å, 4 Na at 2.36–2.38 Å, 3 K at 3.00–3.25 Å
O ×4 at 0.5843 0.0000 0.3891; neighbours 1 Ni at 1.77 Å, 4 Na at 2.34 Å, 2 K at 2.76–3.10 Å
O ×4 at 0.9158 0.0000 0.8886; neighbours 1 Ni at 1.77 Å, 4 Na at 2.34 Å, 2 K at 2.76–3.11 Å
Volume 99.3 Å³ per formula unit, formation energy -1.274 eV/atom

KNa2Ni2O4
Space group P2_1/c (No. 14), 36 atoms in the conventional cell
Cell: a = 5.696 Å, b = 10.702 Å, c = 8.989 Å, β = 114.61 °
K ×4 at 0.3289 0.8893 0.5450; neighbours 6 O at 2.63–2.94 Å
Na ×4 at 0.3875 0.9205 0.1058; neighbours 5 O at 2.29–2.38 Å
Na ×4 at 0.6124 0.7972 0.8758; neighbours 5 O at 2.36–2.51 Å
Ni ×4 at 0.9585 0.9170 0.1988; neighbours 4 O at 1.85–1.88 Å
Ni ×4 at 0.0065 0.1661 0.2608; neighbours 4 O at 1.78–1.88 Å
O ×4 at 0.7255 0.7839 0.1597; neighbours 2 Ni at 1.88 Å, 3 Na at 2.30–2.45 Å, 1 K at 2.77 Å
O ×4 at 0.2055 0.0410 0.2491; neighbours 2 Ni at 1.78–1.85 Å, 2 Na at 2.35–2.51 Å, 2 K at 2.63–2.94 Å
O ×4 at 0.8037 0.2906 0.2689; neighbours 2 Ni at 1.79–1.85 Å, 2 Na at 2.33–2.37 Å, 2 K at 2.81–2.85 Å
O ×4 at 0.7371 0.0506 0.1791; neighbours 2 Ni at 1.87 Å, 3 Na at 2.29–2.46 Å, 1 K at 2.74 Å
Volume 124.5 Å³ per formula unit, formation energy -1.424 eV/atom

KNa2NiO2
Space group I4mm (No. 107), 12 atoms in the conventional cell
Cell: a = 4.390 Å, c = 10.411 Å
K ×2 at 0.5000 0.5000 0.4438; neighbours 5 O at 2.77–3.30 Å
Na ×4 at 0.0000 0.5000 0.2345; neighbours 4 O at 2.27–2.44 Å
Ni ×2 at 0.5000 0.5000 0.0076; neighbours 2 O at 1.77 Å
O ×2 at 0.5000 0.5000 0.1778; neighbours 1 Ni at 1.77 Å, 4 Na at 2.27 Å, 1 K at 2.77 Å
O ×2 at 0.0000 0.0000 0.3370; neighbours 1 Ni at 1.78 Å, 4 Na at 2.44 Å, 4 K at 3.30 Å
Volume 100.3 Å³ per formula unit, formation energy -1.269 eV/atom

K5NaNi5P8O28
Space group P1 (No. 1), 47 atoms in the conventional cell
Cell: a = 7.141 Å, b = 9.248 Å, c = 10.054 Å, α = 70.39 °, β = 89.51 °, γ = 76.17 °
K ×1 at 0.0002 0.5508 0.1705; neighbours 10 O at 2.73–3.48 Å
K ×1 at 0.0052 0.4549 0.8149; neighbours 10 O at 2.80–3.42 Å
K ×1 at 0.0402 0.8004 0.4296; neighbours 9 O at 2.64–3.55 Å
K ×1 at 0.9404 0.1850 0.5883; neighbours 8 O at 2.59–3.38 Å
K ×1 at 0.4916 0.9981 0.5026; neighbours 7 O at 2.69–3.40 Å
Na ×1 at 0.4403 0.6332 0.6710; neighbours 5 O at 2.20–2.42 Å
Ni ×1 at 0.9985 0.9999 0.0032; neighbours 6 O at 2.01–2.06 Å
Ni ×1 at 0.3572 0.0416 0.8722; neighbours 6 O at 1.99–2.17 Å
Ni ×1 at 0.6369 0.9588 0.1215; neighbours 6 O at 2.00–2.10 Å
Ni ×1 at 0.4972 0.5082 0.9986; neighbours 6 O at 1.95–2.32 Å
Ni ×1 at 0.5765 0.3760 0.3149; neighbours 5 O at 1.95–2.18 Å
P ×1 at 0.2517 0.1893 0.1267; neighbours 4 O at 1.50–1.67 Å
P ×1 at 0.7447 0.8103 0.8756; neighbours 4 O at 1.51–1.64 Å
P ×1 at 0.8499 0.1874 0.2222; neighbours 4 O at 1.51–1.60 Å
P ×1 at 0.1441 0.8160 0.7828; neighbours 4 O at 1.50–1.62 Å
P ×1 at 0.6664 0.6538 0.3906; neighbours 4 O at 1.50–1.64 Å
P ×1 at 0.3534 0.3420 0.5968; neighbours 4 O at 1.50–1.63 Å
P ×1 at 0.3584 0.7403 0.1752; neighbours 4 O at 1.50–1.60 Å
P ×1 at 0.6392 0.2619 0.8344; neighbours 4 O at 1.50–1.61 Å
O ×1 at 0.4380 0.7163 0.3317; neighbours 2 P at 1.60–1.64 Å, 1 K at 3.01 Å
O ×1 at 0.5705 0.2916 0.6736; neighbours 2 P at 1.61–1.63 Å, 1 K at 2.82 Å
O ×1 at 0.0715 0.1917 0.2335; neighbours 2 P at 1.60–1.67 Å, 1 K at 3.08 Å
O ×1 at 0.9208 0.8088 0.7704; neighbours 2 P at 1.62–1.64 Å, 3 K at 3.06–3.55 Å
O ×1 at 0.6758 0.6742 0.5316; neighbours 1 P at 1.50 Å, 1 Na at 2.20 Å, 3 K at 2.88–3.42 Å
O ×1 at 0.3907 0.3195 0.4546; neighbours 1 P at 1.53 Å, 1 Ni at 1.95 Å, 1 K at 2.76 Å
O ×1 at 0.7327 0.4825 0.3942; neighbours 1 P at 1.53 Å, 1 Ni at 1.98 Å, 2 K at 2.84–2.94 Å
O ×1 at 0.2570 0.5080 0.5882; neighbours 1 P at 1.50 Å, 1 Na at 2.27 Å, 2 K at 2.72–2.88 Å
O ×1 at 0.7299 0.3560 0.1428; neighbours 1 P at 1.53 Å, 2 Ni at 2.08–2.10 Å, 1 K at 3.01 Å
O ×1 at 0.2574 0.6516 0.8714; neighbours 1 P at 1.51 Å, 1 Ni at 2.03 Å, 1 Na at 2.42 Å, 2 K at 3.02–3.48 Å
O ×1 at 0.7666 0.7603 0.2812; neighbours 1 P at 1.51 Å, 1 Ni at 2.01 Å, 2 K at 2.64–2.76 Å
O ×1 at 0.2523 0.2215 0.6890; neighbours 1 P at 1.52 Å, 1 Ni at 2.02 Å, 3 K at 2.59–3.40 Å
O ×1 at 0.1745 0.1439 0.0086; neighbours 1 P at 1.53 Å, 2 Ni at 2.05–2.17 Å, 1 K at 2.85 Å
O ×1 at 0.8190 0.8613 0.9912; neighbours 1 P at 1.53 Å, 2 Ni at 2.05–2.10 Å, 1 K at 2.82 Å
O ×1 at 0.8412 0.0662 0.1536; neighbours 1 P at 1.51 Å, 2 Ni at 2.03 Å, 1 K at 3.10 Å
O ×1 at 0.1462 0.9409 0.8503; neighbours 1 P at 1.53 Å, 2 Ni at 2.00 Å, 1 K at 2.95 Å
O ×1 at 0.7836 0.1453 0.3716; neighbours 1 P at 1.52 Å, 1 Ni at 2.18 Å, 3 K at 2.63–3.14 Å
O ×1 at 0.1978 0.8675 0.6321; neighbours 1 P at 1.50 Å, 1 Na at 2.34 Å, 3 K at 2.65–2.96 Å
O ×1 at 0.4200 0.0651 0.2208; neighbours 1 P at 1.51 Å, 1 Ni at 2.07 Å, 1 K at 2.71 Å
O ×1 at 0.5736 0.9296 0.7810; neighbours 1 P at 1.51 Å, 1 Ni at 2.04 Å, 1 K at 2.69 Å
O ×1 at 0.2772 0.3554 0.0774; neighbours 1 P at 1.50 Å, 1 Ni at 2.32 Å, 2 K at 2.73–3.03 Å
O ×1 at 0.7217 0.6429 0.9315; neighbours 1 P at 1.51 Å, 1 Ni at 2.22 Å, 2 K at 2.85–2.89 Å
O ×1 at 0.4545 0.8512 0.0663; neighbours 1 P at 1.51 Å, 2 Ni at 2.00–2.13 Å
O ×1 at 0.5362 0.1469 0.9331; neighbours 1 P at 1.52 Å, 2 Ni at 1.99–2.08 Å
O ×1 at 0.1440 0.8039 0.1691; neighbours 1 P at 1.50 Å, 1 Ni at 2.06 Å, 2 K at 2.71–2.77 Å
O ×1 at 0.8538 0.1949 0.8423; neighbours 1 P at 1.50 Å, 1 Ni at 2.03 Å, 2 K at 2.65–2.80 Å
O ×1 at 0.4148 0.5725 0.1675; neighbours 1 P at 1.54 Å, 2 Ni at 2.01 Å, 1 K at 3.01 Å
O ×1 at 0.5868 0.4226 0.8499; neighbours 1 P at 1.50 Å, 1 Ni at 1.95 Å, 1 Na at 2.20 Å, 1 K at 3.08 Å
Volume 605.4 Å³ per formula unit, formation energy -2.343 eV/atom